## Numbers of Br neighbours of In, 159 sites with Br alone (computed)

6: share 48%. 8: share 22%. 7: share 13%. 4: share 8%. 3: share 4%. 5: share 4%. other: share 2%.

## Mixtures of solids and their lowest-energy products at 0 K

15 InBr3 + 9 Nb -> 4 In2Br3 + In7Br9 + 3 Nb3Br8
Formation energies (kJ/mol): InBr3 -380.9; Nb 0.0; In2Br3 -410.6; In7Br9 -1252.2; Nb3Br8 -1151.6.
ΔE = 4×(-410.6) + 1×(-1252.2) + 3×(-1151.6) − 15×(-380.9) − 9×(0.0) ≈ -636 ± 80 kJ/mol

WO2 + Sc2O3: no products of lower energy found

3 GeCl4 + 4 Cr -> 3 Ge + 4 CrCl3
Formation energies (kJ/mol): GeCl4 -547; Cr 0; Ge 0; CrCl3 -553.
ΔE = 3×(0) + 4×(-553) − 3×(-547) − 4×(0) = -571 ± 40 kJ/mol

GdCl3 + TmCl3: no products of lower energy found

5 PtTe2 + 12 Ga -> 5 PtGa + Ga7Te10
Formation energies (kJ/mol): PtTe2 -114.0; Ga 0.0; PtGa -137.3; Ga7Te10 -680.5.
ΔE = 5×(-137.3) + 1×(-680.5) − 5×(-114.0) − 12×(0.0) ≈ -797 ± 100 kJ/mol

Y2O3 + Ru: no products of lower energy found

PbF2 + Ni: no products of lower energy found

2 As2Te3 + 3 Os -> 4 Te + 2 OsAs2 + OsTe2
Formation energies (kJ/mol): As2Te3 -4; Os 0; Te 0; OsAs2 -83; OsTe2 -49.
ΔE = 4×(0) + 2×(-83) + 1×(-49) − 2×(-4) − 3×(0) = -207 ± 50 kJ/mol

## Crystal structures of KInBr3 (±3 kJ/mol)

1) Fm-3m, 181.1 Å³ per formula unit, relative energy 55.8 kJ/mol; a = 11.314 Å
   K (0.750, 0.750, 0.750): 12 Br at 4.00 Å
   In (0.000, 0.500, 0.000): 6 Br at 3.00 Å
   In (0.000, 0.000, 0.000): 6 Br at 2.65 Å
   Br (0.734, 0.500, 0.000): 2 In at 2.65–3.00 Å, 4 K at 4.00 Å
2) P-3, 164.4 Å³ per formula unit, relative energy 0.0 kJ/mol; a = 8.446 Å, c = 10.648 Å
   K (0.333, 0.667, 0.871): 9 Br at 3.45–3.46 Å
   K (0.000, 0.000, 0.263): 6 Br at 3.23–3.28 Å
   In (0.333, 0.667, 0.244): 6 Br at 2.58–3.63 Å, 1 In at 2.70 Å
   In (0.333, 0.667, 0.497): 6 Br at 2.59–3.58 Å, 1 In at 2.70 Å
   Br (0.286, 0.383, 0.121): 1 In at 2.58 Å, 3 K at 3.28–3.46 Å
   Br (0.088, 0.697, 0.623): 3 In at 2.59–3.63 Å, 2 K at 3.23–3.45 Å

## Mixtures of solids and their lowest-energy products at 0 K

KBr + TlBr: no products of lower energy found

PrBr3 + Ho: no products of lower energy found

HoI3 + MnI2: no products of lower energy found

ZnCl2 + PtCl2: no products of lower energy found

2 CsCl + ZrCl4 = Cs2ZrCl6
Formation energies (eV): CsCl -4.60; ZrCl4 -10.24; Cs2ZrCl6 -20.93.
ΔE = 1×(-20.93) − 2×(-4.60) − 1×(-10.24) = -1.49 ± 0.07 eV

3 SbCl5 + 2 Bi = 2 BiCl3 + 3 SbCl3
Formation energies (eV): SbCl5 -4.859; Bi 0.000; BiCl3 -4.024; SbCl3 -4.052.
ΔE = 2×(-4.024) + 3×(-4.052) − 3×(-4.859) − 2×(0.000) ≈ -5.63 ± 0.4 eV

3 IrTe2 + 4 Lu = 3 Ir + 2 Lu2Te3
Formation energies (eV): IrTe2 -0.98; Lu 0.00; Ir 0.00; Lu2Te3 -7.89.
ΔE = 3×(0.00) + 2×(-7.89) − 3×(-0.98) − 4×(0.00) = -12.84 ± 0.5 eV

3 CuCl2 + 2 Lu = 3 Cu + 2 LuCl3
Formation energies (eV): CuCl2 -2.263; Lu 0.000; Cu 0.000; LuCl3 -9.879.
ΔE = 3×(0.000) + 2×(-9.879) − 3×(-2.263) − 2×(0.000) ≈ -12.97 ± 0.2 eV

KBr + Ca: no products of lower energy found
SmF3 + W: no products of lower energy found

## K2NaQBr6 in Fm-3m (No. 225): Q = Ga, In and Tl (±0.03 eV per atom)

| compound | a (Å) | volume per formula unit (Å³) | Q–Br distance (Å) | formation energy (eV per formula unit) |
| --- | --- | --- | --- | --- |
| K2NaGaBr6 | 10.622 | 299.6 | 2.50 | -14.91 |
| K2NaInBr6 | 10.861 | 320.3 | 2.63 | -15.24 |
| K2NaTlBr6 | 10.971 | 330.1 | 2.69 | -13.26 |

## Mixtures of solids and their lowest-energy products at 0 K

KBr + Ti: no products of lower energy found
TcBr4 + PBr5: no products of lower energy found
RuS2 + GeS2: no products of lower energy found
PmBr3 + Ag: no products of lower energy found
EuTe + Sr ⟶ Eu + SrTe   -1 ± 3 kcal/mol
PCl5 + BaCl2: no products of lower energy found
EuN + PrN: no products of lower energy found
H2O + ReO2: no products of lower energy found
CdO + Tc: no products of lower energy found
PtCl2 + 2 K ⟶ Pt + 2 KCl   -177 ± 2 kcal/mol

## Reactions of solids, 0 K

3 KBr + YN → K3N + YBr3   211 ± 6 kcal/mol
Na2O + CaBr2 → 2 NaBr + CaO   −62 ± 2 kcal/mol
3 CsI + LaBr3 → 3 CsBr + LaI3   13 ± 1.7 kcal/mol

## Mixtures of solids and their lowest-energy products at 0 K

KBr + TmBr3: no products of lower energy found
Y2Se3 + SnSe: no products of lower energy found
12 ReCl4 + 16 Ir → 7 IrCl3 + 9 ReCl3 + 3 ReIr3   -118 ± 18 kcal/mol
XeF2 + GaF3: no products of lower energy found
CaO + Sm2O3: no products of lower energy found
AuCl3 + Gd → Au + GdCl3   -214 ± 2 kcal/mol
8 FeF3 + 6 Ti → 5 Fe + 3 FeF2 + 6 TiF3   -594 ± 17 kcal/mol
ScN + Sm: no products of lower energy found
4 Bi2O3 + 9 Pd → 2 Pd3Bi + 3 PdBi2O4   -11 ± 13 kcal/mol
P3N5 + 8 Lu → 5 LuN + 3 LuP   -648 ± 30 kcal/mol

## Relaxed crystal structure (±0.7 kcal/mol per atom)

### K2Li2CuBr2O2
Space group I4/mmm (No. 139), 18 atoms in the conventional cell
Cell: a = 4.045 Å, c = 22.365 Å
K ×4 at 0.0000 0.0000 0.9311; neighbours 4 O at 2.54 Å, 4 Br at 3.90 Å
Li ×4 at 0.5000 0.0000 0.7500; neighbours 4 Br at 2.46 Å
Cu ×2 at 0.0000 0.0000 0.5000; neighbours 4 O at 2.02 Å
Br ×4 at 0.5000 0.5000 0.8127; neighbours 4 Li at 2.46 Å, 4 K at 3.90 Å
O ×4 at 0.5000 0.0000 0.5000; neighbours 2 Cu at 2.02 Å, 4 K at 2.54 Å
Volume 183.0 Å³ per formula unit, formation energy -265 kcal/mol